Crystal structures (calculated, ±1.2 kcal/mol per atom)

### PdTe2Cl10
Space group P2_1/c (No. 14), 52 atoms in the conventional cell
Cell: a = 13.589 Å, b = 7.082 Å, c = 20.335 Å, β = 131.53 °
Te ×4 at 0.7076 0.5659 0.9580
Te ×4 at 0.1607 0.1046 0.7183
Pd ×4 at 0.9629 0.2528 0.4790
Cl ×4 at 0.3390 0.5655 0.3396
Cl ×4 at 0.2469 0.1057 0.2890
Cl ×4 at 0.0436 0.4321 0.2619
Cl ×4 at 0.9901 0.2231 0.3799
Cl ×4 at 0.9323 0.2848 0.5769
Cl ×4 at 0.7435 0.1909 0.3694
Cl ×4 at 0.1840 0.3161 0.5883
Cl ×4 at 0.6031 0.1497 0.4808
Cl ×4 at 0.6667 0.6800 0.5096
Cl ×4 at 0.5198 0.8785 0.3151
Volume 366.3 Å³ per formula unit, formation energy -200 kcal/mol

### NaCa2Ta3O10
Space group I-4m2 (No. 119), 32 atoms in the conventional cell
Cell: a = 3.898 Å, c = 29.056 Å
Na ×2 at 0.0000 0.0000 0.5000
Ca ×4 at 0.0000 0.5000 0.3273
Ta ×4 at 0.0000 0.5000 0.6050
Ta ×2 at 0.5000 0.0000 0.2500
O ×4 at 0.0000 0.5000 0.5438
O ×4 at 0.0000 0.5000 0.6833
O ×4 at 0.0000 0.0000 0.6194
O ×4 at 0.5000 0.5000 0.6201
O ×4 at 0.0000 0.0000 0.7499
Volume 220.8 Å³ per formula unit, formation energy -1159 kcal/mol

### Mg3Ho7Rh2
Space group Cm (No. 8), 48 atoms in the conventional cell
Cell: a = 16.408 Å, b = 9.564 Å, c = 9.526 Å, β = 124.96 °
Ho ×2 at 0.3478 0.0000 0.0448
Ho ×4 at 0.6538 0.6958 0.6506
Ho ×2 at 0.3436 0.0000 0.6511
Ho ×2 at 0.5664 0.0000 0.0696
Ho ×4 at 0.7510 0.1871 0.0628
Ho ×2 at 0.9344 0.0000 0.4357
Ho ×2 at 0.1883 0.0000 0.1889
Ho ×4 at 0.5017 0.3090 0.1911
Ho ×2 at 0.8113 0.0000 0.8035
Ho ×4 at 0.4991 0.6911 0.8081
Mg ×2 at 0.5798 0.0000 0.7393
Mg ×4 at 0.4184 0.1600 0.4209
Mg ×2 at 0.5848 0.0000 0.4226
Mg ×4 at 0.7492 0.8135 0.4316
Rh ×2 at 0.1357 0.0000 0.4234
Rh ×4 at 0.3611 0.7832 0.8669
Rh ×2 at 0.1390 0.0000 0.8572
Volume 306.3 Å³ per formula unit, formation energy -104 kcal/mol

### NbH12N3O8
Space group C2 (No. 5), 48 atoms in the conventional cell
Cell: a = 10.284 Å, b = 7.016 Å, c = 7.048 Å, β = 128.66 °
Nb ×2 at 0.0000 0.0006 0.0000
H ×4 at 0.2728 0.8689 0.8313
H ×4 at 0.3399 0.0876 0.8238
H ×4 at 0.2077 0.9653 0.5676
H ×4 at 0.1474 0.0601 0.7250
H ×4 at 0.0032 0.6052 0.3837
H ×4 at 0.1030 0.4339 0.5993
N ×4 at 0.2418 0.9957 0.7369
N ×2 at 0.5000 0.0191 0.5000
O ×4 at 0.0286 0.1909 0.8119
O ×4 at 0.0073 0.7822 0.2027
O ×4 at 0.1894 0.1388 0.0543
O ×4 at 0.1749 0.8651 0.3134
Volume 198.5 Å³ per formula unit, formation energy -395 kcal/mol

### LiFe3OF5
Space group Cm (No. 8), 40 atoms in the conventional cell
Cell: a = 9.503 Å, b = 6.772 Å, c = 7.355 Å, β = 110.69 °
Li ×4 at 0.4043 0.7440 0.1524
Fe ×2 at 0.3253 0.0000 0.8254
Fe ×2 at 0.9927 0.0000 0.4896
Fe ×2 at 0.6586 0.0000 0.6594
Fe ×2 at 0.6561 0.0000 0.1609
Fe ×2 at 0.2686 0.0000 0.3417
Fe ×2 at 0.0515 0.0000 0.9729
O ×2 at 0.0519 0.0000 0.2624
O ×2 at 0.2671 0.0000 0.0528
F ×4 at 0.5020 0.1983 0.9791
F ×2 at 0.7680 0.0000 0.9743
F ×2 at 0.4218 0.0000 0.6208
F ×4 at 0.6583 0.7046 0.6594
F ×2 at 0.8954 0.0000 0.6960
F ×4 at 0.3149 0.6973 0.3367
F ×2 at 0.5485 0.0000 0.3484
Volume 110.7 Å³ per formula unit, formation energy -532 kcal/mol

### TlH
Space group C2/m (No. 12), 8 atoms in the conventional cell
Cell: a = 6.682 Å, b = 3.798 Å, c = 5.949 Å, β = 90.06 °
Tl ×4 at 0.6661 0.0000 0.7486
H ×4 at 0.6653 0.0000 0.1249
Volume 37.7 Å³ per formula unit, formation energy 23 kcal/mol

* * *

Polymorphs of K2PdTe2 (±3 kJ/mol)

A) Immm, 156.9 Å³ per formula unit, energy above the lowest 0.0 kJ/mol; a = 3.965 Å, b = 7.816 Å, c = 10.126 Å
   K (0.500, 0.500, 0.298): 6 Te at 3.49–3.57 Å, 2 Pd at 3.61 Å, 7 K at 3.96–4.49 Å
   Te (0.000, 0.775, 0.500): 2 Pd at 2.65 Å, 6 K at 3.49–3.57 Å
   Pd (0.500, 0.000, 0.500): 4 Te at 2.65 Å, 4 K at 3.61 Å
B) Immm, 180.2 Å³ per formula unit, energy above the lowest 59.4 kJ/mol; a = 3.963 Å, b = 8.530 Å, c = 10.665 Å
   K (0.000, 0.500, 0.719): 1 Pd at 3.00 Å, 6 Te at 3.44–3.99 Å, 7 K at 3.96–4.75 Å
   Te (0.000, 0.796, 0.500): 2 Pd at 2.64 Å, 6 K at 3.44–3.99 Å
   Pd (0.500, 0.000, 0.500): 4 Te at 2.64 Å, 2 K at 3.00 Å

* * *

Lowest-energy products of mixtures of solids, 0 K

2 PdTe + SnTe -> PdTe2 + PdSnTe
Formation energies (kJ/mol): PdTe -75.0; SnTe -56.8; PdTe2 -106.4; PdSnTe -146.1.
ΔE = 1×(-106.4) + 1×(-146.1) − 2×(-75.0) − 1×(-56.8) ≈ -46 ± 17 kJ/mol

6 WCl6 + 18 Cu -> 17 CuCl + 3 WCl4 + CuW3Cl7
Formation energies (kJ/mol): WCl6 -613.0; Cu 0.0; CuCl -136.0; WCl4 -466.8; CuW3Cl7 -885.7.
ΔE = 17×(-136.0) + 3×(-466.8) + 1×(-885.7) − 6×(-613.0) − 18×(0.0) ≈ -920 ± 80 kJ/mol

* * *

PdTe2 + PbTe: no products of lower energy found
Y2Te3 + Sb2Te3: no products of lower energy found
Er2Te3 + 27 Zn -> 2 ErZn12 + 3 ZnTe   -1 ± 30 kcal/mol
LuBr3 + Ag: no products of lower energy found
SbF5 + PdF4: no products of lower energy found
PdF4 + 2 Co -> Pd + 2 CoF2   -191 ± 3 kcal/mol
3 ReSe2 + 4 Pt -> Re3Pt + 3 PtSe2   -10 ± 11 kcal/mol
PrCl3 + PtCl2: no products of lower energy found
In2S3 + As2S3: no products of lower energy found
Au2O3 + 6 K -> 2 Au + 3 K2O   -244 ± 5 kcal/mol

* * *

Polymorphs of Ti3Pd5 (±1.2 kcal/mol)

A) P4/mmm, 120.8 Å³ per formula unit, energy above the lowest 0.0 kcal/mol; a = 3.259 Å, c = 11.375 Å
   Ti (0.000, 0.000, 0.136): 9 Pd at 2.61–2.78 Å, 5 Ti at 3.10–3.26 Å
   Ti (0.500, 0.500, 0.500): 10 Pd at 2.68–2.92 Å, 4 Ti at 3.26 Å
   Pd (0.500, 0.500, 0.244): 5 Ti at 2.61–2.92 Å, 9 Pd at 2.77–3.26 Å
   Pd (0.000, 0.000, 0.620): 5 Ti at 2.68–2.77 Å, 9 Pd at 2.73–3.26 Å
   Pd (0.500, 0.500, 0.000): 6 Pd at 2.77–3.26 Å, 8 Ti at 2.78 Å

B) P4/mmm, 123.5 Å³ per formula unit, energy above the lowest 62.2 kcal/mol; a = 3.265 Å, c = 11.582 Å
   Ti (0.500, 0.500, 0.000): 12 Ti at 2.87–3.27 Å, 2 Pd at 2.90 Å
   Ti (0.000, 0.000, 0.852): 5 Pd at 2.60–2.66 Å, 9 Ti at 2.87–3.42 Å
   Pd (0.500, 0.500, 0.500): 14 Pd at 2.71–3.27 Å
   Pd (0.500, 0.500, 0.750): 5 Ti at 2.60–2.90 Å, 9 Pd at 2.74–3.27 Å
   Pd (0.000, 0.000, 0.622): 1 Ti at 2.66 Å, 13 Pd at 2.71–3.27 Å

* * *

Polymorphs of TiPd (±7 meV/atom)

a) P2_1/m, 30.6 Å³ per formula unit, energy above the lowest 0 meV/atom; a = 2.775 Å, b = 4.560 Å, c = 4.835 Å, β = 90.6 °
   Ti (0.509, 0.750, 0.298): 8 Pd at 2.71–2.88 Å, 6 Ti at 2.78–3.67 Å
   Pd (0.998, 0.750, 0.812): 8 Ti at 2.71–2.88 Å, 4 Pd at 2.78–2.91 Å
b) P4/mmm, 30.4 Å³ per formula unit, energy above the lowest 22 meV/atom; a = 2.822 Å, c = 3.817 Å
   Ti (0.000, 0.000, 0.000): 8 Pd at 2.76 Å, 10 Ti at 2.82–3.99 Å
   Pd (0.500, 0.500, 0.500): 8 Ti at 2.76 Å, 4 Pd at 2.82 Å
c) Pmma, 30.6 Å³ per formula unit, energy above the lowest 0 meV/atom; a = 4.558 Å, b = 2.775 Å, c = 4.836 Å
   Ti (0.750, 0.500, 0.703): 8 Pd at 2.72–2.85 Å, 6 Ti at 2.78–3.67 Å
   Pd (0.750, 0.000, 0.188): 8 Ti at 2.72–2.85 Å, 4 Pd at 2.78–2.92 Å
d) Pm-3m, 31.1 Å³ per formula unit, energy above the lowest 66 meV/atom; a = 3.146 Å
   Ti (0.000, 0.000, 0.000): 8 Pd at 2.72 Å, 6 Ti at 3.15 Å
   Pd (0.500, 0.500, 0.500): 8 Ti at 2.72 Å, 6 Pd at 3.15 Å

* * *

Polymorphs of Pd3Tl (±0.6 kcal/mol)

1) I4/mmm, 63.9 Å³ per formula unit, relative energy 0.0 kcal/mol; a = 4.074 Å, c = 15.386 Å
   Tl (0.000, 0.000, 0.875): 12 Pd at 2.80–2.88 Å
   Pd (0.000, 0.500, 0.500): 4 Tl at 2.80 Å, 8 Pd at 2.81–2.88 Å
   Pd (0.500, 0.000, 0.750): 8 Pd at 2.79–2.88 Å, 4 Tl at 2.80 Å
   Pd (0.000, 0.000, 0.626): 8 Pd at 2.79–2.81 Å, 4 Tl at 2.88 Å

2) Pm-3m, 64.0 Å³ per formula unit, relative energy 2.5 kcal/mol; a = 4.000 Å
   Tl (0.500, 0.500, 0.500): 12 Pd at 2.83 Å
   Pd (0.000, 0.000, 0.500): 4 Tl at 2.83 Å, 8 Pd at 2.83 Å

3) I4/mmm, 63.7 Å³ per formula unit, relative energy 0.5 kcal/mol; a = 4.103 Å, c = 7.574 Å
   Tl (0.500, 0.500, 0.500): 12 Pd at 2.79–2.90 Å
   Pd (0.000, 0.000, 0.500): 8 Pd at 2.79 Å, 4 Tl at 2.90 Å
   Pd (0.500, 0.000, 0.750): 8 Pd at 2.79–2.90 Å, 4 Tl at 2.79 Å

* * *

Polymorphs of Pd2AgTl (±7 meV/atom)

A) Fm-3m, 66.1 Å³ per formula unit, relative energy 18 meV/atom
   Tl: 8 Pd at 2.78 Å, 6 Ag at 3.21 Å
   Ag: 8 Pd at 2.78 Å, 6 Tl at 3.21 Å
   Pd: 4 Tl at 2.78 Å, 4 Ag at 2.78 Å, 6 Pd at 3.21 Å

B) I4/mmm, 66.2 Å³ per formula unit, relative energy 0 meV/atom
   Tl: 8 Pd at 2.82 Å, 4 Ag at 2.97 Å
   Ag: 8 Pd at 2.82 Å, 4 Tl at 2.97 Å
   Pd: 4 Ag at 2.82 Å, 4 Tl at 2.82 Å, 4 Pd at 2.97 Å

* * *

ZPdTl (P-62m), Z = Sm, Gd, Tb, Dy, Ho, Er and Yb (±0.05 eV per atom)

compound  a (Å)  c (Å)  energy of formation (eV per formula unit)
SmPdTl    7.742  3.855  -2.43
GdPdTl    7.736  3.799  -2.42
TbPdTl    7.721  3.769  -2.43
DyPdTl    7.725  3.737  -2.44
HoPdTl    7.731  3.703  -2.44
ErPdTl    7.724  3.680  -2.43
YbPdTl    7.656  3.897  -2.07

* * *

Crystal structure (±0.03 eV/atom)

Rb2TlPdF6
Space group Fm-3m (No. 225), 40 atoms in the conventional cell
Cell: a = 8.863 Å
Rb ×8 at 0.2500 0.2500 0.2500; neighbours 12 F at 3.13 Å
Tl ×4 at 0.5000 0.5000 0.0000; neighbours 6 F at 2.29 Å
Pd ×4 at 0.0000 0.5000 0.0000; neighbours 6 F at 2.14 Å
F ×24 at 0.7412 0.0000 0.0000; neighbours 1 Pd at 2.14 Å, 1 Tl at 2.29 Å, 4 Rb at 3.13 Å
Volume 174.1 Å³ per formula unit, formation energy -2.098 eV/atom
Same arrangement of atoms: K2LiScCl6, Cs2LiInF6, Rb2LiSbBr6, Cs2KInI6